Crystal structures (computed, ±5 kJ/mol per atom)

### ScHfNi2
Space group Fm-3m (No. 225), 16 atoms in the conventional cell
Cell: a = 6.324 Å
Hf ×4 at 0.5000 0.5000 0.0000; neighbours 8 Ni at 2.74 Å, 6 Sc at 3.16 Å
Sc ×4 at 0.0000 0.5000 0.0000; neighbours 8 Ni at 2.74 Å, 6 Hf at 3.16 Å
Ni ×8 at 0.7500 0.2500 0.7500; neighbours 4 Sc at 2.74 Å, 4 Hf at 2.74 Å
Volume 63.2 Å³ per formula unit, formation energy -182 kJ/mol

---

### Hf6Ni16Si7
Space group Fm-3m (No. 225), 116 atoms in the conventional cell
Cell: a = 11.360 Å
Hf ×24 at 0.0000 0.2943 0.0000; neighbours 8 Ni at 2.74 Å, 5 Si at 2.88–3.34 Å, 4 Hf at 3.30 Å
Si ×24 at 0.2500 0.0000 0.7500; neighbours 8 Ni at 2.32–2.51 Å, 4 Hf at 2.88 Å
Si ×4 at 0.0000 0.0000 0.0000; neighbours 8 Ni at 2.32 Å, 6 Hf at 3.34 Å
Ni ×32 at 0.1687 0.1687 0.6687; neighbours 3 Si at 2.32 Å, 6 Ni at 2.56–2.61 Å, 3 Hf at 2.74 Å
Ni ×32 at 0.3819 0.3819 0.1181; neighbours 4 Si at 2.32–2.51 Å, 6 Ni at 2.56–2.68 Å, 3 Hf at 2.76 Å
Volume 366.5 Å³ per formula unit, formation energy -2202 kJ/mol

---

### HfNiSi
Space group Pnma (No. 62), 12 atoms in the conventional cell
Cell: a = 6.395 Å, b = 3.768 Å, c = 7.201 Å
Hf ×4 at 0.5182 0.2500 0.6849; neighbours 6 Si at 2.69–3.48 Å, 6 Ni at 2.81–3.02 Å, 6 Hf at 3.27–3.77 Å
Si ×4 at 0.7712 0.2500 0.3841; neighbours 4 Ni at 2.35–2.47 Å, 6 Hf at 2.69–3.48 Å
Ni ×4 at 0.6406 0.2500 0.0615; neighbours 4 Si at 2.35–2.47 Å, 2 Ni at 2.75 Å, 6 Hf at 2.81–3.02 Å
Volume 43.4 Å³ per formula unit, formation energy -271 kJ/mol

---

### HfNiSi
Space group F-43m (No. 216), 12 atoms in the conventional cell
Cell: a = 5.855 Å
Hf ×4 at 0.2500 0.2500 0.7500; neighbours 4 Si at 2.54 Å, 6 Ni at 2.93 Å, 12 Hf at 4.14 Å
Si ×4 at 0.0000 0.0000 0.0000; neighbours 4 Hf at 2.54 Å, 4 Ni at 2.54 Å
Ni ×4 at 0.7500 0.2500 0.7500; neighbours 4 Si at 2.54 Å, 6 Hf at 2.93 Å
Volume 50.2 Å³ per formula unit, formation energy -90 kJ/mol